Crystal structures of ZnCuO2 (computed, machine-learned potential, ±7 meV/atom)

A) P2_1/m, 39.3 Å³ per formula unit, energy above the lowest 0 meV/atom
   Zn: 6 O at 2.06–2.20 Å
   Zn: 6 O at 2.05–2.21 Å
   Cu: 4 O at 1.95–2.00 Å
   Cu: 5 O at 1.96–2.36 Å
   O: 4 Cu at 2.00 Å, 1 Zn at 2.20 Å
   O: 2 Cu at 1.96 Å, 3 Zn at 2.12–2.21 Å
   O: 2 Cu at 1.95 Å, 3 Zn at 2.14–2.16 Å
   O: 5 Zn at 2.05–2.12 Å, 1 Cu at 2.36 Å

B) P-1, 46.6 Å³ per formula unit, energy above the lowest 108 meV/atom
   Zn: 4 O at 1.95–2.01 Å
   Zn: 4 O at 1.87–2.13 Å
   Cu: 4 O at 1.89–2.06 Å
   Cu: 5 O at 1.98–2.24 Å
   O: 3 Cu at 1.89–2.24 Å, 1 Zn at 1.96 Å
   O: 3 Cu at 2.02 Å, 2 Zn at 2.06–2.13 Å
   O: 3 Zn at 1.90–1.95 Å, 1 Cu at 2.06 Å
   O: 2 Zn at 1.87–2.01 Å, 2 Cu at 1.98 Å

C) P-1, 46.2 Å³ per formula unit, energy above the lowest 110 meV/atom
   Zn: 5 O at 1.96–2.13 Å
   Zn: 4 O at 1.91–2.01 Å
   Cu: 4 O at 1.88–2.09 Å
   Cu: 5 O at 1.97–2.19 Å
   O: 3 Cu at 1.88–2.19 Å, 1 Zn at 1.96 Å
   O: 2 Cu at 1.97 Å, 2 Zn at 2.01 Å
   O: 3 Zn at 1.95–2.05 Å, 2 Cu at 2.09 Å
   O: 3 Zn at 1.91–2.13 Å, 2 Cu at 2.07 Å

D) P-1, 41.4 Å³ per formula unit, energy above the lowest 18 meV/atom
   Zn: 4 O at 1.92–2.26 Å
   Zn: 5 O at 2.03–2.10 Å
   Cu: 6 O at 1.99–2.44 Å
   Cu: 4 O at 1.93–2.02 Å
   O: 1 Zn at 1.92 Å, 3 Cu at 1.99–2.02 Å
   O: 4 Cu at 1.94–2.41 Å, 1 Zn at 2.04 Å
   O: 4 Zn at 1.92–2.10 Å, 1 Cu at 2.44 Å
   O: 2 Cu at 1.93–1.98 Å, 3 Zn at 2.03–2.26 Å